Coordination of Sm by Se alone, 180 crystal sites (calculated, machine-learned potential)

| neighbours | share |
| --- | --- |
| 8 | 64% |
| 6 | 23% |
| 7 | 8% |
| 9 | 4% |

Coordination of Sn by Br alone, 60 crystal sites

| neighbours | share |
| --- | --- |
| 6 | 58% |
| 7 | 18% |
| 8 | 10% |
| 5 | 7% |
| 4 | 5% |
| other | 2% |